Relaxed crystal structures (calculated, ±3 kJ/mol per atom)

### NaLiCO3
Space group P-6 (No. 174), 54 atoms in the conventional cell
Cell: a = 14.257 Å, c = 3.275 Å
Na ×3 at 0.1088 0.5720 0.5000; neighbours 6 O at 2.34–2.69 Å
Na ×3 at 0.4527 0.2389 0.5000; neighbours 6 O at 2.32–3.03 Å
Na ×3 at 0.0776 0.8610 0.5000; neighbours 6 O at 2.32–2.87 Å
Li ×3 at 0.9017 0.4152 0.0000; neighbours 4 O at 1.86–1.99 Å
Li ×3 at 0.9127 0.1411 0.0000; neighbours 4 O at 1.90–2.02 Å
Li ×3 at 0.5602 0.7692 0.0000; neighbours 4 O at 1.90–2.01 Å
C ×3 at 0.0146 0.3347 0.5000; neighbours 3 O at 1.29 Å
C ×3 at 0.9886 0.6582 0.0000; neighbours 3 O at 1.28 Å
C ×1 at 0.3333 0.6667 0.0000; neighbours 3 O at 1.29 Å
C ×1 at 0.0000 0.0000 0.0000; neighbours 3 O at 1.28 Å
C ×1 at 0.6667 0.3333 0.0000; neighbours 3 O at 1.28 Å
O ×3 at 0.9834 0.5656 0.0000; neighbours 1 C at 1.28 Å, 1 Li at 1.86 Å, 2 Na at 2.39 Å
O ×3 at 0.0942 0.0852 0.0000; neighbours 1 C at 1.28 Å, 1 Li at 1.90 Å, 2 Na at 2.32 Å
O ×3 at 0.7513 0.3236 0.0000; neighbours 1 C at 1.28 Å, 1 Li at 1.87 Å, 2 Na at 2.32 Å
O ×3 at 0.9010 0.6633 0.0000; neighbours 1 C at 1.29 Å, 1 Li at 1.92 Å, 2 Na at 2.32 Å
O ×3 at 0.0809 0.7452 0.0000; neighbours 1 C at 1.28 Å, 1 Li at 1.90 Å, 2 Na at 2.34 Å
O ×3 at 0.1162 0.4056 0.5000; neighbours 1 C at 1.29 Å, 2 Li at 2.01 Å, 2 Na at 2.43–2.87 Å
O ×3 at 0.7671 0.7500 0.5000; neighbours 1 C at 1.29 Å, 2 Li at 2.02 Å, 2 Na at 2.35–3.03 Å
O ×3 at 0.9445 0.3664 0.5000; neighbours 1 C at 1.29 Å, 2 Li at 1.99 Å, 2 Na at 2.42–2.69 Å
O ×3 at 0.2408 0.6618 0.0000; neighbours 1 C at 1.29 Å, 1 Li at 1.92 Å, 2 Na at 2.34 Å
Volume 64.0 Å³ per formula unit, formation energy -1184 kJ/mol

---

### NaLiCO3
Space group P-6 (No. 174), 18 atoms in the conventional cell
Cell: a = 8.239 Å, c = 3.256 Å
Na ×3 at 0.9889 0.6179 0.5000; neighbours 6 O at 2.32–3.03 Å
Li ×3 at 0.0083 0.2944 0.0000; neighbours 4 O at 1.89–2.02 Å
C ×1 at 0.6667 0.3333 0.0000; neighbours 3 O at 1.28 Å
C ×1 at 0.3333 0.6667 0.0000; neighbours 3 O at 1.28 Å
C ×1 at 0.0000 0.0000 0.5000; neighbours 3 O at 1.29 Å
O ×3 at 0.1547 0.5598 0.0000; neighbours 1 C at 1.28 Å, 1 Li at 1.90 Å, 2 Na at 2.32 Å
O ×3 at 0.4867 0.2419 0.0000; neighbours 1 C at 1.28 Å, 1 Li at 1.89 Å, 2 Na at 2.33 Å
O ×3 at 0.1253 0.9501 0.5000; neighbours 1 C at 1.29 Å, 2 Li at 2.02 Å, 2 Na at 2.38–3.03 Å
Volume 63.8 Å³ per formula unit, formation energy -1184 kJ/mol

---

### NaLiCO3
Space group P1 (No. 1), 18 atoms in the conventional cell
Cell: a = 3.299 Å, b = 7.828 Å, c = 9.963 Å, α = 82.41 °, β = 84.85 °, γ = 86.06 °
Na ×1 at 0.4215 0.0455 0.2534; neighbours 5 O at 2.26–2.48 Å
Na ×1 at 0.6329 0.3547 0.8958; neighbours 6 O at 2.22–2.81 Å
Na ×1 at 0.6722 0.7720 0.9592; neighbours 5 O at 2.30–2.46 Å
Li ×1 at 0.8721 0.4386 0.1080; neighbours 4 O at 1.83–1.93 Å
Li ×1 at 0.1953 0.7580 0.4463; neighbours 4 O at 1.83–2.41 Å
Li ×1 at 0.1386 0.7350 0.2032; neighbours 4 O at 1.90–2.03 Å
C ×1 at 0.7380 0.9715 0.7086; neighbours 1 O at 1.13 Å
C ×1 at 0.0711 0.0917 0.0209; neighbours 3 O at 1.27–1.30 Å
C ×1 at 0.2602 0.3267 0.4145; neighbours 1 O at 1.13 Å
O ×1 at 0.1956 0.5623 0.9609; neighbours 1 O at 1.54 Å, 1 Li at 1.93 Å, 4 Na at 2.22–2.72 Å
O ×1 at 0.7432 0.0918 0.6329; neighbours 1 C at 1.13 Å
O ×1 at 0.1488 0.9317 0.0642; neighbours 1 C at 1.29 Å, 1 Li at 1.93 Å, 3 Na at 2.32–2.46 Å
O ×1 at 0.1964 0.4240 0.4889; neighbours 1 C at 1.13 Å
O ×1 at 0.1602 0.1512 0.8974; neighbours 1 C at 1.27 Å, 2 Na at 2.28–2.30 Å
O ×1 at 0.6869 0.8611 0.4210; neighbours 1 O at 1.54 Å, 2 Li at 1.83 Å, 1 Na at 2.26 Å
O ×1 at 0.6257 0.7415 0.3138; neighbours 1 O at 1.54 Å, 4 Li at 1.86–2.41 Å, 1 Na at 2.44 Å
O ×1 at 0.3410 0.5507 0.1043; neighbours 1 O at 1.54 Å, 3 Li at 1.83–1.91 Å, 2 Na at 2.37–2.81 Å
O ×1 at 0.9001 0.1919 0.1066; neighbours 1 C at 1.30 Å, 1 Li at 1.93 Å, 3 Na at 2.31–2.51 Å
Volume 84.5 Å³ per formula unit, formation energy -800 kJ/mol

---

Relaxed crystal structures (±0.03 eV per atom)

### NaLiCO3
Space group P-62m (No. 189), 18 atoms in the conventional cell
Cell: a = 8.268 Å, c = 3.313 Å
Na ×3; neighbours 6 O at 2.37–2.49 Å
Li ×3; neighbours 4 O at 1.90–1.99 Å
C ×2; neighbours 3 O at 1.28 Å
C ×1; neighbours 3 O at 1.28 Å
O ×3; neighbours 1 C at 1.28 Å, 2 Li at 1.99 Å, 2 Na at 2.49 Å
O ×6; neighbours 1 C at 1.28 Å, 1 Li at 1.90 Å, 2 Na at 2.37 Å
Volume 65.4 Å³ per formula unit, formation energy -12.20 eV per formula unit

---

### LiNdC4O10
Space group P2/c (No. 13), 64 atoms in the conventional cell
Cell: a = 12.257 Å, b = 7.384 Å, c = 9.350 Å, β = 96.27 °
Li ×4; neighbours 4 O at 1.95–2.12 Å
Nd ×4; neighbours 8 O at 2.39–2.51 Å
C ×4; neighbours 2 O at 1.25 Å, 1 C at 1.54 Å
C ×2; neighbours 2 O at 1.25 Å, 1 C at 1.54 Å
C ×2; neighbours 2 O at 1.25 Å, 1 C at 1.54 Å
C ×4; neighbours 2 O at 1.25 Å, 1 C at 1.54 Å
C ×4; neighbours 2 O at 1.24–1.26 Å, 1 C at 1.55 Å
O ×4; neighbours 1 C at 1.25 Å, 1 Li at 2.12 Å, 1 Nd at 2.50 Å
O ×4; neighbours 1 C at 1.25 Å, 1 Nd at 2.39 Å
O ×4; neighbours 1 C at 1.25 Å, 1 Nd at 2.43 Å
O ×4; neighbours 1 C at 1.26 Å, 1 Li at 1.95 Å, 1 Nd at 2.47 Å
O ×4; neighbours 1 O at 1.20 Å
O ×4; neighbours 1 C at 1.24 Å, 1 Nd at 2.45 Å
O ×4; neighbours 1 C at 1.25 Å, 1 Li at 1.97 Å, 1 Nd at 2.49 Å
O ×4; neighbours 1 C at 1.26 Å, 1 Li at 2.04 Å, 1 Nd at 2.51 Å
O ×4; neighbours 1 O at 1.20 Å
O ×4; neighbours 1 C at 1.25 Å, 1 Nd at 2.42 Å
Volume 210.3 Å³ per formula unit, formation energy -26.75 eV per formula unit

---

### Li2NdCPO7
Space group P-1 (No. 2), 24 atoms in the conventional cell
Cell: a = 5.036 Å, b = 6.232 Å, c = 8.993 Å, α = 87.23 °, β = 85.47 °, γ = 84.28 °
Li ×2; neighbours 5 O at 1.93–2.25 Å
Li ×2; neighbours 4 O at 1.96–2.13 Å
Nd ×2; neighbours 10 O at 2.41–3.07 Å
P ×2; neighbours 4 O at 1.51–1.56 Å
C ×2; neighbours 3 O at 1.26–1.30 Å
O ×2; neighbours 1 C at 1.26 Å, 2 Li at 1.93–1.96 Å
O ×2; neighbours 1 C at 1.30 Å, 2 Li at 2.12–2.13 Å, 1 Nd at 2.45 Å
O ×2; neighbours 1 C at 1.30 Å, 2 Li at 1.98–2.25 Å, 1 Nd at 2.47 Å
O ×2; neighbours 1 P at 1.51 Å, 1 Li at 2.05 Å, 1 Nd at 2.41 Å
O ×2; neighbours 1 P at 1.53 Å, 1 Li at 2.08 Å, 2 Nd at 2.46–2.55 Å
O ×2; neighbours 1 P at 1.56 Å, 3 Nd at 2.48–3.07 Å
O ×2; neighbours 1 P at 1.54 Å, 1 Li at 2.07 Å, 2 Nd at 2.53–2.56 Å
Volume 139.9 Å³ per formula unit, formation energy -32.04 eV per formula unit

---

### Li3Ni2C4O12
Space group P2_1 (No. 4), 42 atoms in the conventional cell
Cell: a = 7.422 Å, b = 9.512 Å, c = 7.626 Å, β = 108.38 °
Li ×2; neighbours 4 O at 1.90–2.14 Å
Li ×2; neighbours 4 O at 1.89–1.97 Å
Li ×2; neighbours 4 O at 1.82–2.02 Å
Ni ×2; neighbours 5 O at 1.82–2.20 Å, 1 Ni at 2.31 Å
Ni ×2; neighbours 5 O at 1.83–2.12 Å, 1 Ni at 2.31 Å
C ×2; neighbours 3 O at 1.27 Å
C ×2; neighbours 3 O at 1.23–1.31 Å
C ×2; neighbours 3 O at 1.25–1.30 Å
C ×2; neighbours 3 O at 1.25–1.29 Å
O ×2; neighbours 1 C at 1.27 Å, 2 Li at 2.02–2.14 Å, 1 Ni at 2.20 Å
O ×2; neighbours 1 C at 1.29 Å, 1 Ni at 1.89 Å, 1 Li at 1.97 Å
O ×2; neighbours 1 C at 1.28 Å, 1 Ni at 1.89 Å, 1 Li at 1.95 Å
O ×2; neighbours 1 C at 1.23 Å, 1 Li at 1.82 Å
O ×2; neighbours 1 C at 1.30 Å, 1 Ni at 1.83 Å
O ×2; neighbours 1 C at 1.31 Å, 1 Ni at 1.82 Å
O ×2; neighbours 1 C at 1.25 Å, 2 Li at 1.89–1.96 Å
O ×2; neighbours 1 C at 1.29 Å, 1 Ni at 1.89 Å, 1 Li at 1.90 Å
O ×2; neighbours 1 C at 1.30 Å, 1 Ni at 1.89 Å, 1 Li at 2.10 Å
O ×2; neighbours 1 C at 1.25 Å, 1 Li at 1.91 Å, 1 Ni at 2.12 Å
O ×2; neighbours 1 C at 1.29 Å, 1 Ni at 1.88 Å, 1 Li at 1.96 Å
O ×2; neighbours 1 C at 1.29 Å, 1 Ni at 1.86 Å, 1 Li at 1.96 Å
Volume 255.4 Å³ per formula unit, formation energy -34.05 eV per formula unit

---

### Li2NiC2O6
Space group Cc (No. 9), 44 atoms in the conventional cell
Cell: a = 5.372 Å, b = 16.073 Å, c = 5.826 Å, β = 116.73 °
Li ×4; neighbours 5 O at 1.91–2.25 Å
Li ×4; neighbours 4 O at 1.96–2.07 Å
Ni ×4; neighbours 5 O at 1.96–2.11 Å
C ×4; neighbours 3 O at 1.28 Å
C ×4; neighbours 3 O at 1.26–1.30 Å
O ×4; neighbours 1 C at 1.29 Å, 1 Ni at 2.11 Å, 2 Li at 2.22–2.25 Å
O ×4; neighbours 1 C at 1.26 Å, 2 Li at 1.96–2.07 Å
O ×4; neighbours 1 C at 1.28 Å, 1 Li at 1.91 Å, 1 Ni at 2.02 Å
O ×4; neighbours 1 C at 1.29 Å, 1 Ni at 1.96 Å, 1 Li at 1.97 Å
O ×4; neighbours 1 C at 1.29 Å, 2 Li at 2.06–2.13 Å, 1 Ni at 2.06 Å
O ×4; neighbours 1 C at 1.30 Å, 1 Li at 1.95 Å, 1 Ni at 2.00 Å
Volume 112.3 Å³ per formula unit, formation energy -19.22 eV per formula unit

---

### Li3Ni2C4O12
Space group P1 (No. 1), 21 atoms in the conventional cell
Cell: a = 5.120 Å, b = 5.945 Å, c = 7.719 Å, α = 90.27 °, β = 90.82 °, γ = 113.57 °
Li ×1; neighbours 5 O at 1.89–2.47 Å
Li ×1; neighbours 4 O at 1.88–2.27 Å
Li ×1; neighbours 5 O at 2.06–2.14 Å
Ni ×1; neighbours 6 O at 1.87–2.10 Å
Ni ×1; neighbours 6 O at 2.04–2.09 Å
C ×1; neighbours 3 O at 1.24–1.31 Å
C ×1; neighbours 3 O at 1.27–1.30 Å
C ×1; neighbours 3 O at 1.27–1.30 Å
C ×1; neighbours 3 O at 1.24–1.31 Å
O ×1; neighbours 1 C at 1.31 Å, 1 Ni at 1.91 Å, 2 Li at 2.27–2.47 Å
O ×1; neighbours 1 C at 1.24 Å, 1 Ni at 2.07 Å, 1 Li at 2.14 Å
O ×1; neighbours 1 C at 1.28 Å, 1 Li at 1.89 Å, 1 Ni at 2.04 Å
O ×1; neighbours 1 C at 1.29 Å, 1 Ni at 1.87 Å
O ×1; neighbours 1 C at 1.30 Å, 2 Li at 2.02 Å, 1 Ni at 2.07 Å
O ×1; neighbours 1 C at 1.27 Å, 1 Ni at 2.07 Å, 1 Li at 2.12 Å
O ×1; neighbours 1 C at 1.27 Å, 1 Li at 2.07 Å, 1 Ni at 2.08 Å
O ×1; neighbours 1 C at 1.30 Å, 2 Li at 2.00–2.04 Å, 1 Ni at 2.10 Å
O ×1; neighbours 1 C at 1.30 Å, 1 Ni at 1.92 Å, 1 Li at 2.06 Å
O ×1; neighbours 1 C at 1.28 Å, 1 Li at 1.88 Å, 1 Ni at 2.04 Å
O ×1; neighbours 1 C at 1.24 Å, 1 Li at 2.06 Å, 1 Ni at 2.09 Å
O ×1; neighbours 1 C at 1.31 Å, 1 Ni at 1.91 Å, 1 Li at 2.21 Å
Volume 215.3 Å³ per formula unit, formation energy -34.28 eV per formula unit